Relaxed crystal structure (calculated, ±0.03 eV/atom)

BaMg6YO8
Space group Cm (No. 8), 32 atoms in the conventional cell
Cell: a = 6.047 Å, b = 6.047 Å, c = 12.068 Å, β = 90.13 °
Ba ×2 at 0.5018 0.5000 0.5086; neighbours 4 O at 2.54 Å
Y ×2 at 0.4997 0.5000 0.0267; neighbours 6 O at 2.14–2.32 Å
Mg ×2 at 0.9997 0.5000 0.0258; neighbours 6 O at 2.09–2.20 Å
Mg ×2 at 0.0013 0.5000 0.3845; neighbours 5 O at 2.12–2.14 Å
Mg ×4 at 0.2488 0.2498 0.8295; neighbours 5 O at 2.14–2.32 Å
Mg ×4 at 0.7507 0.7499 0.2304; neighbours 6 O at 1.98–2.52 Å
O ×2 at 0.4989 0.5000 0.8346; neighbours 4 Mg at 2.14 Å, 1 Y at 2.32 Å
O ×2 at 0.5006 0.5000 0.2055; neighbours 1 Y at 2.16 Å, 4 Mg at 2.16 Å
O ×2 at 0.9989 0.5000 0.8523; neighbours 5 Mg at 2.09–2.16 Å
O ×2 at 0.0006 0.5000 0.2085; neighbours 6 Mg at 2.12–2.20 Å
O ×4 at 0.2497 0.2498 0.0219; neighbours 4 Mg at 2.14–2.52 Å, 2 Y at 2.14 Å
O ×4 at 0.7514 0.7500 0.3944; neighbours 3 Mg at 1.98–2.14 Å, 2 Ba at 2.54 Å
Volume 220.7 Å³ per formula unit, formation energy -2.884 eV/atom